## Relaxed crystal structures (computed, ±0.05 eV/atom)

### Mg5Si9
Space group P1 (No. 1), 28 atoms in the conventional cell
Cell: a = 7.017 Å, b = 7.042 Å, c = 12.482 Å, α = 76.09 °, β = 82.01 °, γ = 61.92 °
Mg ×1 at 0.9767 0.5458 0.7360
Mg ×1 at 0.9682 0.1738 0.3787
Mg ×1 at 0.5873 0.8723 0.5302
Mg ×1 at 0.4033 0.3018 0.3707
Mg ×1 at 0.8300 0.3673 0.5846
Mg ×1 at 0.1058 0.6674 0.4724
Mg ×1 at 0.1578 0.2664 0.1438
Mg ×1 at 0.2004 0.6527 0.9045
Mg ×1 at 0.7504 0.8618 0.1133
Mg ×1 at 0.3931 0.1015 0.9321
Si ×1 at 0.2712 0.6265 0.1563
Si ×1 at 0.6730 0.4751 0.9022
Si ×1 at 0.7847 0.9241 0.3200
Si ×1 at 0.2217 0.9680 0.7104
Si ×1 at 0.4256 0.9342 0.3081
Si ×1 at 0.7533 0.0193 0.7777
Si ×1 at 0.6035 0.5809 0.2300
Si ×1 at 0.4186 0.3411 0.7325
Si ×1 at 0.8060 0.1952 0.1672
Si ×1 at 0.9699 0.9413 0.6107
Si ×1 at 0.9598 0.1345 0.8596
Si ×1 at 0.0972 0.9897 0.0444
Si ×1 at 0.0071 0.5568 0.2847
Si ×1 at 0.5303 0.6134 0.7252
Si ×1 at 0.7874 0.7219 0.9299
Si ×1 at 0.4971 0.3370 0.0539
Si ×1 at 0.2938 0.2489 0.5945
Si ×1 at 0.5265 0.5817 0.4261
Volume 264.0 Å³ per formula unit, formation energy 0.132 eV/atom

---

### Mg5Si6
Space group P1 (No. 1), 22 atoms in the conventional cell
Cell: a = 5.091 Å, b = 5.835 Å, c = 13.750 Å, α = 88.45 °, β = 89.69 °, γ = 89.88 °
Mg ×1 at 0.8338 0.0452 0.0015
Mg ×1 at 0.4561 0.8728 0.5629
Mg ×1 at 0.6434 0.4619 0.6822
Mg ×1 at 0.4840 0.8386 0.3341
Mg ×1 at 0.9813 0.5963 0.1196
Mg ×1 at 0.6129 0.9594 0.7786
Mg ×1 at 0.9848 0.0720 0.4376
Mg ×1 at 0.9418 0.0683 0.2137
Mg ×1 at 0.3577 0.7283 0.9510
Mg ×1 at 0.1101 0.2789 0.8052
Si ×1 at 0.3114 0.2111 0.0267
Si ×1 at 0.4684 0.8849 0.1366
Si ×1 at 0.4973 0.2613 0.4380
Si ×1 at 0.9472 0.0416 0.6354
Si ×1 at 0.8691 0.6634 0.8984
Si ×1 at 0.5036 0.4468 0.1502
Si ×1 at 0.9931 0.6863 0.3380
Si ×1 at 0.1961 0.3786 0.5747
Si ×1 at 0.5877 0.3342 0.8841
Si ×1 at 0.8130 0.5480 0.4874
Si ×1 at 0.2582 0.3697 0.2957
Si ×1 at 0.1416 0.7523 0.7447
Volume 204.2 Å³ per formula unit, formation energy 0.096 eV/atom

---

### Mg6Si5
Space group Cm (No. 8), 44 atoms in the conventional cell
Cell: a = 30.207 Å, b = 4.093 Å, c = 6.794 Å, β = 98.54 °
Mg ×2 at 0.5713 0.0000 0.6259
Mg ×2 at 0.3249 0.0000 0.7078
Mg ×2 at 0.2535 0.5000 0.4791
Mg ×2 at 0.4121 0.5000 0.9443
Mg ×2 at 0.5036 0.0000 0.2011
Mg ×2 at 0.1610 0.0000 0.4275
Mg ×2 at 0.2909 0.5000 0.9966
Mg ×2 at 0.3650 0.5000 0.4128
Mg ×2 at 0.5381 0.5000 0.9276
Mg ×2 at 0.1356 0.0000 0.8763
Mg ×2 at 0.0999 0.5000 0.1616
Mg ×2 at 0.4780 0.5000 0.5194
Si ×2 at 0.3564 0.0000 0.0918
Si ×2 at 0.3013 0.0000 0.3138
Si ×2 at 0.1856 0.5000 0.1158
Si ×2 at 0.5618 0.5000 0.3440
Si ×2 at 0.4103 0.0000 0.6445
Si ×2 at 0.2352 0.0000 0.7611
Si ×2 at 0.1828 0.5000 0.7249
Si ×2 at 0.4248 0.0000 0.3074
Si ×2 at 0.4860 0.0000 0.7998
Si ×2 at 0.2295 0.0000 0.1204
Volume 207.7 Å³ per formula unit, formation energy 0.036 eV/atom

---

### Mg4Si3
Space group P1 (No. 1), 14 atoms in the conventional cell
Cell: a = 5.227 Å, b = 7.574 Å, c = 8.167 Å, α = 64.68 °, β = 72.39 °, γ = 70.73 °
Mg ×1 at 0.5516 0.7057 0.7075
Mg ×1 at 0.0622 0.9415 0.9917
Mg ×1 at 0.8666 0.2865 0.6320
Mg ×1 at 0.5252 0.1842 0.4221
Mg ×1 at 0.1271 0.9049 0.4278
Mg ×1 at 0.4726 0.2199 0.0266
Mg ×1 at 0.2773 0.4547 0.6513
Mg ×1 at 0.6004 0.6654 0.1472
Si ×1 at 0.0199 0.3095 0.2717
Si ×1 at 0.1047 0.5743 0.3220
Si ×1 at 0.5617 0.0157 0.8005
Si ×1 at 0.7011 0.8578 0.3234
Si ×1 at 0.8949 0.3933 0.9669
Si ×1 at 0.9846 0.7369 0.8092
Volume 135.5 Å³ per formula unit, formation energy 0.031 eV/atom

---

### Mg5Si9
Space group P1 (No. 1), 28 atoms in the conventional cell
Cell: a = 7.202 Å, b = 7.379 Å, c = 11.516 Å, α = 75.54 °, β = 72.03 °, γ = 62.67 °
Mg ×1 at 0.9693 0.6840 0.2830
Mg ×1 at 0.0442 0.6871 0.5867
Mg ×1 at 0.5134 0.5611 0.3864
Mg ×1 at 0.4372 0.1925 0.6760
Mg ×1 at 0.6995 0.0845 0.4094
Mg ×1 at 0.2474 0.9814 0.5632
Mg ×1 at 0.2032 0.4741 0.8900
Mg ×1 at 0.1435 0.2203 0.1557
Mg ×1 at 0.6358 0.3201 0.9520
Mg ×1 at 0.3554 0.7425 0.0912
Si ×1 at 0.4110 0.7291 0.8302
Si ×1 at 0.6586 0.9026 0.0962
Si ×1 at 0.7834 0.3170 0.6393
Si ×1 at 0.1464 0.9266 0.3647
Si ×1 at 0.4296 0.5857 0.6601
Si ×1 at 0.7230 0.3073 0.1703
Si ×1 at 0.7652 0.6518 0.8407
Si ×1 at 0.3597 0.3645 0.2420
Si ×1 at 0.8177 0.9673 0.7751
Si ×1 at 0.9433 0.3118 0.4274
Si ×1 at 0.9426 0.9921 0.0837
Si ×1 at 0.0598 0.9978 0.8664
Si ×1 at 0.9960 0.3340 0.7540
Si ×1 at 0.4647 0.9857 0.2955
Si ×1 at 0.8276 0.5645 0.0458
Si ×1 at 0.4649 0.0717 0.9325
Si ×1 at 0.2510 0.3527 0.4650
Si ×1 at 0.7066 0.6898 0.5176
Volume 256.4 Å³ per formula unit, formation energy 0.158 eV/atom

---

### Mg4Si3
Space group P1 (No. 1), 14 atoms in the conventional cell
Cell: a = 5.290 Å, b = 6.616 Å, c = 8.075 Å, α = 101.12 °, β = 98.56 °, γ = 99.67 °
Mg ×1 at 0.0553 0.1519 0.8672
Mg ×1 at 0.5767 0.0888 0.0630
Mg ×1 at 0.7960 0.3823 0.4320
Mg ×1 at 0.3428 0.6642 0.4970
Mg ×1 at 0.4960 0.5929 0.1343
Mg ×1 at 0.2999 0.1498 0.5543
Mg ×1 at 0.0513 0.8759 0.1920
Mg ×1 at 0.1309 0.6197 0.8178
Si ×1 at 0.6697 0.7806 0.8161
Si ×1 at 0.6096 0.4106 0.8285
Si ×1 at 0.2391 0.2826 0.2515
Si ×1 at 0.9051 0.8288 0.5707
Si ×1 at 0.9526 0.4650 0.1070
Si ×1 at 0.6252 0.9569 0.3686
Volume 134.3 Å³ per formula unit, formation energy 0.038 eV/atom

---

### Mg2Si3
Space group Cm (No. 8), 40 atoms in the conventional cell
Cell: a = 11.628 Å, b = 3.524 Å, c = 18.110 Å, β = 104.12 °
Mg ×2 at 0.0138 0.5000 0.7952
Mg ×2 at 0.0204 0.0000 0.1944
Mg ×2 at 0.4296 0.0000 0.9416
Mg ×2 at 0.6110 0.5000 0.0516
Mg ×2 at 0.8797 0.5000 0.2964
Mg ×2 at 0.1696 0.0000 0.7064
Mg ×2 at 0.0609 0.5000 0.4542
Mg ×2 at 0.2545 0.0000 0.5554
Si ×2 at 0.1795 0.5000 0.9485
Si ×2 at 0.8656 0.0000 0.0477
Si ×2 at 0.1977 0.0000 0.8594
Si ×2 at 0.8337 0.5000 0.1388
Si ×2 at 0.1963 0.5000 0.3226
Si ×2 at 0.3496 0.5000 0.6856
Si ×2 at 0.8256 0.0000 0.4541
Si ×2 at 0.0101 0.0000 0.5568
Si ×2 at 0.0712 0.0000 0.3429
Si ×2 at 0.9831 0.5000 0.6436
Si ×2 at 0.3328 0.5000 0.8177
Si ×2 at 0.7146 0.0000 0.1871
Volume 90.0 Å³ per formula unit, formation energy 0.150 eV/atom

---

### Mg2Si3
Space group C2/m (No. 12), 20 atoms in the conventional cell
Cell: a = 11.807 Å, b = 3.830 Å, c = 9.069 Å, β = 112.79 °
Mg ×4 at 0.1398 0.5000 0.0035
Mg ×4 at 0.1837 0.5000 0.3523
Si ×4 at 0.3966 0.0000 0.4051
Si ×4 at 0.3727 0.5000 0.2342
Si ×4 at 0.5416 0.5000 0.1460
Volume 94.5 Å³ per formula unit, formation energy 0.064 eV/atom